Relaxed crystal structures (calculated, ±1.2 kcal/mol per atom)

### CaZn3
Space group Fm-3m (No. 225), 16 atoms in the conventional cell
Cell: a = 6.669 Å
Ca ×4 at 0.0000 0.5000 0.0000; neighbours 14 Zn at 2.89–3.33 Å
Zn ×4 at 0.0000 0.5000 0.5000; neighbours 8 Zn at 2.89 Å, 6 Ca at 3.33 Å
Zn ×8 at 0.7500 0.2500 0.2500; neighbours 4 Zn at 2.89 Å, 4 Ca at 2.89 Å
Volume 74.1 Å³ per formula unit, formation energy -9 kcal/mol

---

### Ca3Zn
Space group Pm-3m (No. 221), 4 atoms in the conventional cell
Cell: a = 5.092 Å
Ca ×3 at 0.0000 0.0000 0.5000; neighbours 4 Zn at 3.60 Å, 8 Ca at 3.60 Å
Zn ×1 at 0.5000 0.5000 0.5000; neighbours 12 Ca at 3.60 Å
Volume 132.1 Å³ per formula unit, formation energy 5 kcal/mol

---

### CaZn
Space group Fm-3m (No. 225), 8 atoms in the conventional cell
Cell: a = 6.154 Å
Ca ×4 at 0.0000 0.5000 0.0000; neighbours 6 Zn at 3.08 Å, 12 Ca at 4.35 Å
Zn ×4 at 0.5000 0.5000 0.0000; neighbours 6 Ca at 3.08 Å
Volume 58.3 Å³ per formula unit, formation energy 1 kcal/mol